Crystal structures (calculated, ±0.05 eV per atom)

### TbAg3
Space group I4/mmm (No. 139), 8 atoms in the conventional cell
Cell: a = 4.482 Å, c = 7.930 Å
Tb ×2 at 0.0000 0.0000 0.0000
Ag ×4 at 0.0000 0.5000 0.2500
Ag ×2 at 0.0000 0.0000 0.5000
Volume 79.6 Å³ per formula unit, formation energy -0.68 eV per formula unit

---

### TcAg3
Space group I4/mmm (No. 139), 8 atoms in the conventional cell
Cell: a = 4.130 Å, c = 7.780 Å
Tc ×2 at 0.0000 0.0000 0.0000
Ag ×4 at 0.0000 0.5000 0.2500
Ag ×2 at 0.0000 0.0000 0.5000
Volume 66.4 Å³ per formula unit, formation energy 2.47 eV per formula unit
Same arrangement of atoms: Sm3Ho, SrAc3, Eu3Ti, Ni3Pt

---

### Ag2Te
Space group Pnma (No. 62), 12 atoms in the conventional cell
Cell: a = 9.315 Å, b = 6.359 Å, c = 4.739 Å
Ag ×8 at 0.6597 0.0103 0.8338
Te ×4 at 0.5912 0.2500 0.3157
Volume 70.2 Å³ per formula unit, formation energy -0.28 eV per formula unit

---

### Ag2Te
Space group P1 (No. 1), 21 atoms in the conventional cell
Cell: a = 4.619 Å, b = 4.815 Å, c = 24.296 Å, α = 88.22 °, β = 87.21 °, γ = 63.31 °
Ag ×1 at 0.5816 0.6727 0.1852
Ag ×1 at 0.9169 0.0257 0.1554
Ag ×1 at 0.1042 0.5521 0.2544
Ag ×1 at 0.5869 0.3382 0.3496
Ag ×1 at 0.9017 0.7042 0.3796
Ag ×1 at 0.3397 0.5069 0.4690
Ag ×1 at 0.7761 0.2759 0.5580
Ag ×1 at 0.8810 0.4696 0.6870
Ag ×1 at 0.4025 0.9850 0.6237
Ag ×1 at 0.8905 0.9295 0.9047
Ag ×1 at 0.2296 0.7293 0.7625
Ag ×1 at 0.2306 0.2174 0.8320
Ag ×1 at 0.2992 0.3557 0.9611
Ag ×1 at 0.6260 0.7060 0.9977
Te ×1 at 0.9570 0.0645 0.0189
Te ×1 at 0.2523 0.3801 0.1365
Te ×1 at 0.4462 0.8990 0.2944
Te ×1 at 0.9945 0.1587 0.4425
Te ×1 at 0.1121 0.6334 0.5843
Te ×1 at 0.6040 0.0942 0.7274
Te ×1 at 0.5750 0.5749 0.8658
Volume 68.9 Å³ per formula unit, formation energy -0.22 eV per formula unit

---

### AgTe3
Space group Im-3m (No. 229), 8 atoms in the conventional cell
Cell: a = 6.040 Å
Ag ×2 at 0.5000 0.5000 0.5000
Te ×6 at 0.0000 0.5000 0.5000
Volume 110.2 Å³ per formula unit, formation energy -0.11 eV per formula unit
Same arrangement of atoms: AuSb3

---

### Ag2Te
Space group Fm-3m (No. 225), 12 atoms in the conventional cell
Cell: a = 6.615 Å
Ag ×8 at 0.2500 0.7500 0.7500
Te ×4 at 0.0000 0.0000 0.5000
Volume 72.4 Å³ per formula unit, formation energy -0.20 eV per formula unit
Same arrangement of atoms: AuGa2, Mg2Sn, Ca2Pb, K2Te

---

### Ag7Te4
Space group P1 (No. 1), 55 atoms in the conventional cell
Cell: a = 8.819 Å, b = 12.394 Å, c = 12.772 Å, α = 64.32 °, β = 88.97 °, γ = 85.63 °
Ag ×1 at 0.6023 0.2026 0.6635
Ag ×1 at 0.7145 0.8444 0.6081
Ag ×1 at 0.4523 0.5107 0.8576
Ag ×1 at 0.5866 0.5176 0.1948
Ag ×1 at 0.3931 0.1983 0.3222
Ag ×1 at 0.6050 0.3021 0.8327
Ag ×1 at 0.4301 0.9257 0.4250
Ag ×1 at 0.5960 0.5300 0.6356
Ag ×1 at 0.5566 0.7824 0.8275
Ag ×1 at 0.4580 0.3723 0.1020
Ag ×1 at 0.5006 0.3483 0.4132
Ag ×1 at 0.6165 0.1004 0.4982
Ag ×1 at 0.9599 0.7810 0.7971
Ag ×1 at 0.8422 0.6072 0.3065
Ag ×1 at 0.8203 0.2792 0.4799
Ag ×1 at 0.7537 0.7237 0.4561
Ag ×1 at 0.7486 0.5985 0.7971
Ag ×1 at 0.1405 0.3024 0.1399
Ag ×1 at 0.2621 0.4595 0.2377
Ag ×1 at 0.7006 0.2641 0.2708
Ag ×1 at 0.1458 0.2545 0.4469
Ag ×1 at 0.2785 0.7129 0.4598
Ag ×1 at 0.4341 0.7183 0.6510
Ag ×1 at 0.2801 0.5098 0.6770
Ag ×1 at 0.8625 0.0157 0.8442
Ag ×1 at 0.9421 0.7940 0.0674
Ag ×1 at 0.1122 0.1400 0.7194
Ag ×1 at 0.9265 0.8678 0.2516
Ag ×1 at 0.9267 0.2228 0.8930
Ag ×1 at 0.9293 0.1345 0.1450
Ag ×1 at 0.0562 0.5117 0.5108
Ag ×1 at 0.1378 0.8702 0.5669
Ag ×1 at 0.0591 0.5554 0.0117
Ag ×1 at 0.7562 0.0206 0.0464
Ag ×1 at 0.0869 0.0038 0.0338
Te ×1 at 0.8341 0.3543 0.6585
Te ×1 at 0.8972 0.0306 0.6200
Te ×1 at 0.7376 0.3595 0.9983
Te ×1 at 0.7724 0.6570 0.9995
Te ×1 at 0.7269 0.9895 0.3434
Te ×1 at 0.2990 0.3195 0.5957
Te ×1 at 0.1296 0.0848 0.3396
Te ×1 at 0.5520 0.5965 0.3856
Te ×1 at 0.3489 0.6193 0.0064
Te ×1 at 0.1477 0.3881 0.9018
Te ×1 at 0.1335 0.6722 0.2834
Te ×1 at 0.3949 0.9486 0.6344
Te ×1 at 0.3362 0.1837 0.9055
Te ×1 at 0.5537 0.9868 0.8848
Te ×1 at 0.4962 0.1264 0.1177
Te ×1 at 0.1641 0.8929 0.8872
Te ×1 at 0.3193 0.9230 0.2176
Te ×1 at 0.5611 0.8083 0.1386
Te ×1 at 0.9807 0.6697 0.6283
Te ×1 at 0.9412 0.4071 0.2635
Volume 250.8 Å³ per formula unit, formation energy 0.08 eV per formula unit

---

### AgTe3
Space group P4/mmm (No. 123), 4 atoms in the conventional cell
Cell: a = 3.074 Å, c = 12.568 Å
Ag ×1 at 0.5000 0.5000 0.0000
Te ×2 at 0.5000 0.5000 0.2121
Te ×1 at 0.5000 0.5000 0.5000
Volume 118.8 Å³ per formula unit, formation energy 0.35 eV per formula unit

---

Crystal structures (±0.03 eV/atom)

Ag18Tl4Te11
Space group I4mm (No. 107), 132 atoms in the conventional cell
Cell: a = 13.043 Å, c = 18.482 Å
Tl ×2 at 0.5000 0.5000 0.5013; neighbours 8 Te at 3.44 Å
Tl ×2 at 0.5000 0.5000 0.7355; neighbours 4 Ag at 3.48 Å, 4 Te at 3.51 Å
Tl ×8 at 0.7343 0.7343 0.5001; neighbours 4 Ag at 3.47 Å, 3 Te at 3.51 Å
Tl ×2 at 0.0000 0.0000 0.5388
Tl ×2 at 0.0000 0.0000 0.7706; neighbours 4 Ag at 3.49 Å
Ag ×16 at 0.8895 0.3745 0.6324; neighbours 4 Te at 2.83–3.08 Å, 6 Ag at 2.88–3.27 Å, 1 Tl at 3.48 Å
Ag ×8 at 0.0000 0.2650 0.7438; neighbours 4 Te at 2.84–3.07 Å, 6 Ag at 2.89–3.26 Å, 1 Tl at 3.49 Å
Ag ×8 at 0.7651 0.5000 0.7576; neighbours 4 Te at 2.84–3.07 Å, 6 Ag at 2.89–3.27 Å, 1 Tl at 3.48 Å
Ag ×16 at 0.8750 0.3895 0.8684; neighbours 4 Te at 2.83–3.08 Å, 6 Ag at 2.88–3.26 Å, 1 Tl at 3.47 Å
Ag ×8 at 0.5000 0.8866 0.5006; neighbours 4 Te at 2.88–2.99 Å, 5 Ag at 2.94–2.96 Å
Ag ×8 at 0.3076 0.6924 0.6936; neighbours 4 Te at 2.87–2.98 Å, 5 Ag at 2.93–2.98 Å
Ag ×8 at 0.1933 0.8067 0.8079; neighbours 4 Te at 2.86–2.99 Å, 5 Ag at 2.93–2.98 Å
Te ×8 at 0.7157 0.5000 0.6081; neighbours 6 Ag at 2.83–2.99 Å, 1 Tl at 3.44 Å
Te ×8 at 0.0000 0.2154 0.8931; neighbours 6 Ag at 2.83–2.99 Å, 1 Tl at 3.45 Å
Te ×4 at 0.0000 0.5000 0.7503; neighbours 12 Ag at 3.07–3.08 Å
Te ×8 at 0.3442 0.3442 0.8445; neighbours 6 Ag at 2.86–2.96 Å, 2 Tl at 3.51 Å
Te ×8 at 0.6894 0.0000 0.5005; neighbours 6 Ag at 2.88–2.96 Å, 2 Tl at 3.51 Å
Te ×8 at 0.8446 0.8446 0.6568; neighbours 6 Ag at 2.88–2.95 Å
Volume 786.0 Å³ per formula unit, formation energy -0.174 eV/atom

AgTl3Te2
Space group P2_1/c (No. 14), 24 atoms in the conventional cell
Cell: a = 11.010 Å, b = 7.302 Å, c = 9.828 Å, β = 116.46 °
Tl ×4 at 0.0865 0.2838 0.6673; neighbours 3 Te at 3.22–3.32 Å, 3 Tl at 3.44–3.56 Å
Tl ×4 at 0.2859 0.0142 0.9880; neighbours 3 Te at 3.24–3.37 Å, 2 Ag at 3.25–3.56 Å, 2 Tl at 3.52 Å
Tl ×4 at 0.7371 0.9897 0.4676; neighbours 4 Te at 3.25–3.52 Å, 3 Ag at 3.32–3.62 Å, 3 Tl at 3.44–3.56 Å
Ag ×4 at 0.4049 0.8357 0.3256; neighbours 4 Te at 2.83–2.96 Å, 5 Tl at 3.25–3.62 Å
Te ×4 at 0.8768 0.2357 0.8119; neighbours 1 Ag at 2.83 Å, 6 Tl at 3.22–3.52 Å
Te ×4 at 0.4621 0.2335 0.3533; neighbours 3 Ag at 2.84–2.96 Å, 4 Tl at 3.24–3.48 Å
Volume 176.9 Å³ per formula unit, formation energy -0.233 eV/atom

Ag16Tl2Te11
Space group P1 (No. 1), 58 atoms in the conventional cell
Cell: a = 11.073 Å, b = 11.172 Å, c = 14.998 Å, α = 68.18 °, β = 68.53 °, γ = 60.72 °
Tl ×1 at 0.8114 0.8163 0.5793; neighbours 3 Ag at 3.23–3.57 Å, 1 Te at 3.53 Å
Tl ×1 at 0.6722 0.7095 0.9152; neighbours 5 Te at 3.32–3.53 Å, 3 Ag at 3.46–3.57 Å
Tl ×1 at 0.3058 0.3043 0.0888; neighbours 4 Ag at 3.15–3.50 Å, 3 Te at 3.28–3.46 Å
Tl ×1 at 0.2267 0.1851 0.3992; neighbours 3 Te at 3.29–3.36 Å, 3 Ag at 3.36–3.55 Å
Ag ×1 at 0.3942 0.6303 0.0887; neighbours 4 Te at 2.77–2.90 Å, 4 Ag at 2.85–3.56 Å, 1 Tl at 3.48 Å
Ag ×1 at 0.7706 0.8117 0.2243; neighbours 4 Te at 2.77–3.53 Å, 4 Ag at 2.81–3.38 Å
Ag ×1 at 0.6384 0.5952 0.1861; neighbours 4 Te at 2.76–3.03 Å, 4 Ag at 2.92–3.40 Å
Ag ×1 at 0.9192 0.4168 0.0890; neighbours 4 Te at 2.84–2.90 Å, 5 Ag at 2.92–3.25 Å
Ag ×1 at 0.3308 0.6775 0.2779; neighbours 4 Te at 2.81–2.94 Å, 3 Ag at 2.85–2.96 Å
Ag ×1 at 0.9511 0.5177 0.2309; neighbours 4 Te at 2.83–3.08 Å, 5 Ag at 2.85–3.40 Å
Ag ×1 at 0.5720 0.8437 0.4049; neighbours 3 Te at 2.71–2.76 Å, 2 Ag at 2.81–2.97 Å
Ag ×1 at 0.5025 0.2727 0.2278; neighbours 4 Te at 2.82–2.85 Å, 3 Ag at 2.86–3.56 Å, 2 Tl at 3.35–3.49 Å
Ag ×1 at 0.8390 0.1759 0.2016; neighbours 4 Te at 2.81–3.17 Å, 5 Ag at 2.92–3.24 Å
Ag ×1 at 0.1010 0.6114 0.4207; neighbours 4 Te at 2.76–2.87 Å, 2 Ag at 2.88–2.94 Å, 1 Tl at 3.53 Å
Ag ×1 at 0.1368 0.8847 0.5896; neighbours 4 Te at 2.73–2.89 Å, 3 Ag at 2.81–3.03 Å
Ag ×1 at 0.8260 0.3822 0.4181; neighbours 4 Te at 2.82–3.05 Å, 4 Ag at 2.85–3.42 Å
Ag ×1 at 0.1779 0.6176 0.5861; neighbours 4 Te at 2.80–2.97 Å, 3 Ag at 2.81–2.94 Å, 1 Tl at 3.57 Å
Ag ×1 at 0.6201 0.5986 0.5783; neighbours 4 Te at 2.75–3.00 Å, 5 Ag at 2.88–3.42 Å
Ag ×1 at 0.8774 0.0676 0.4038; neighbours 4 Te at 2.73–3.10 Å, 2 Ag at 2.92–3.35 Å, 1 Tl at 3.23 Å
Ag ×1 at 0.9032 0.3845 0.5850; neighbours 4 Te at 2.79–3.03 Å, 4 Ag at 2.88–2.94 Å
Ag ×1 at 0.1713 0.8370 0.7932; neighbours 4 Te at 2.79–3.27 Å, 4 Ag at 2.96–3.03 Å
Ag ×1 at 0.4897 0.7454 0.7476; neighbours 4 Te at 2.75–2.82 Å, 2 Ag at 3.03–3.05 Å, 1 Tl at 3.57 Å
Ag ×1 at 0.5809 0.2086 0.6232; neighbours 4 Te at 2.73–3.32 Å, 3 Ag at 2.85–3.00 Å
Ag ×1 at 0.4133 0.1279 0.5703; neighbours 4 Te at 2.77–2.88 Å, 3 Ag at 2.85–3.16 Å, 1 Tl at 3.55 Å
Ag ×1 at 0.0158 0.4806 0.7532; neighbours 4 Te at 2.79–2.83 Å, 2 Ag at 2.90–2.99 Å
Ag ×1 at 0.6896 0.2922 0.7364; neighbours 6 Ag at 2.85–3.27 Å, 4 Te at 2.93–3.00 Å
Ag ×1 at 0.1016 0.5943 0.9308; neighbours 4 Te at 2.80–2.86 Å, 4 Ag at 2.89–3.25 Å, 1 Tl at 3.50 Å
Ag ×1 at 0.3918 0.3757 0.8566; neighbours 4 Te at 2.77–2.97 Å, 4 Ag at 2.98–3.05 Å, 1 Tl at 3.15 Å
Ag ×1 at 0.2100 0.1732 0.7784; neighbours 4 Te at 2.79–2.98 Å, 4 Ag at 2.91–3.16 Å
Ag ×1 at 0.7534 0.9944 0.7650; neighbours 4 Te at 2.75–2.95 Å, 2 Ag at 2.93 Å, 1 Tl at 3.46 Å
Ag ×1 at 0.6344 0.3561 0.9181; neighbours 4 Te at 2.76–3.08 Å, 3 Ag at 2.85–3.12 Å
Ag ×1 at 0.1063 0.6784 0.0898; neighbours 4 Te at 2.79–2.97 Å, 4 Ag at 2.86–3.38 Å
Ag ×1 at 0.3820 0.0859 0.9277; neighbours 4 Te at 2.80–2.86 Å, 3 Ag at 2.89–3.05 Å
Ag ×1 at 0.1431 0.1001 0.0951; neighbours 4 Te at 2.80–2.91 Å, 3 Ag at 2.89–3.17 Å, 1 Tl at 3.49 Å
Ag ×1 at 0.7122 0.0981 0.0963; neighbours 4 Te at 2.78–3.10 Å, 4 Ag at 2.86–3.12 Å
Ag ×1 at 0.1215 0.1109 0.6462; neighbours 5 Ag at 2.86–3.09 Å, 4 Te at 2.89–3.03 Å, 1 Tl at 3.36 Å
Te ×1 at 0.0072 0.9684 0.0645; neighbours 5 Ag at 2.78–3.53 Å, 1 Te at 2.81 Å
Te ×1 at 0.5029 0.9879 0.7542; neighbours 6 Ag at 2.81–2.88 Å, 1 Tl at 3.32 Å
Te ×1 at 0.9906 0.7435 0.7575; neighbours 6 Ag at 2.75–2.97 Å, 1 Tl at 3.53 Å
Te ×1 at 0.7514 0.5161 0.7462; neighbours 6 Ag at 2.77–2.99 Å, 1 Tl at 3.53 Å
Te ×1 at 0.4089 0.8630 0.1026; neighbours 5 Ag at 2.77–3.01 Å, 1 Tl at 3.47 Å
Te ×1 at 0.8392 0.7123 0.0604; neighbours 6 Ag at 2.77–2.97 Å, 1 Tl at 3.35 Å
Te ×1 at 0.6752 0.4009 0.0719; neighbours 7 Ag at 2.76–3.10 Å, 1 Tl at 3.37 Å
Te ×1 at 0.1371 0.8418 0.4146; neighbours 5 Ag at 2.76–2.84 Å
Te ×1 at 0.5556 0.4809 0.3837; neighbours 3 Ag at 2.76–2.91 Å, 1 Te at 2.78 Å
Te ×1 at 0.8417 0.6335 0.4088; neighbours 7 Ag at 2.76–3.03 Å
Te ×1 at 0.3865 0.8883 0.5792; neighbours 7 Ag at 2.71–3.27 Å
Te ×1 at 0.5964 0.2091 0.3975; neighbours 5 Ag at 2.73–3.32 Å, 1 Te at 2.78 Å
Te ×1 at 0.1633 0.3699 0.5831; neighbours 7 Ag at 2.77–2.98 Å
Te ×1 at 0.4297 0.4747 0.6535; neighbours 5 Ag at 2.73–3.00 Å
Te ×1 at 0.8846 0.1457 0.5790; neighbours 8 Ag at 2.81–3.10 Å
Te ×1 at 0.3481 0.6161 0.9210; neighbours 7 Ag at 2.78–3.08 Å
Te ×1 at 0.1310 0.3319 0.9206; neighbours 7 Ag at 2.80–2.92 Å
Te ×1 at 0.6227 0.1086 0.9314; neighbours 6 Ag at 2.76–2.97 Å
Te ×1 at 0.2273 0.4971 0.2529; neighbours 6 Ag at 2.82–3.08 Å, 2 Tl at 3.36–3.46 Å
Te ×1 at 0.0343 0.2262 0.2575; neighbours 6 Ag at 2.83–3.05 Å, 2 Tl at 3.30–3.40 Å
Te ×1 at 0.4908 0.0218 0.2348; neighbours 4 Ag at 2.73–2.84 Å, 2 Tl at 3.28 Å
Te ×1 at 0.9925 0.0789 0.8656; neighbours 3 Ag at 2.79–3.03 Å, 1 Te at 2.81 Å
Volume 731.5 Å³ per formula unit, formation energy -0.079 eV/atom